Relaxed crystal structures (calculated, ±0.07 eV per atom)

SmThB12
Space group Fm-3m (No. 225), 56 atoms in the conventional cell
Cell: a = 8.218 Å
Sm ×4 at 0.0000 0.5000 0.5000; neighbours 24 B at 3.02 Å, 6 Th at 4.11 Å
Th ×4 at 0.5000 0.0000 0.0000; neighbours 24 B at 3.02 Å, 6 Sm at 4.11 Å
B ×48 at 0.0994 0.7500 0.7500; neighbours 5 B at 1.63–1.75 Å, 2 Sm at 3.02 Å, 2 Th at 3.02 Å
Volume 138.7 Å³ per formula unit, formation energy -6.97 eV per formula unit
Same arrangement of atoms: LaEuB12, LaSmB12, LaCeB12, LaTmB12

CaNi4SmO12
Space group Pm (No. 6), 18 atoms in the conventional cell
Cell: a = 5.155 Å, b = 7.190 Å, c = 5.194 Å, β = 94.09 °
Ca ×1 at 0.5077 0.0000 0.4907; neighbours 12 O at 2.32–3.06 Å
Sm ×1 at 0.9887 0.5000 0.0022; neighbours 12 O at 2.29–2.92 Å
Ni ×2 at 0.5074 0.7552 0.0013; neighbours 6 O at 1.84–1.92 Å
Ni ×2 at 0.9941 0.7580 0.5130; neighbours 6 O at 1.84–1.97 Å
O ×2 at 0.7137 0.7172 0.7172; neighbours 2 Ni at 1.88–1.90 Å, 1 Sm at 2.52 Å, 1 Ca at 2.54 Å
O ×2 at 0.2585 0.7513 0.2562; neighbours 2 Ni at 1.91–1.97 Å, 1 Ca at 2.47 Å, 1 Sm at 2.58 Å
O ×2 at 0.7928 0.8228 0.2147; neighbours 2 Ni at 1.84–1.86 Å, 1 Ca at 2.48 Å, 1 Sm at 2.79 Å
O ×2 at 0.2429 0.3184 0.7614; neighbours 2 Ni at 1.84–1.86 Å, 1 Sm at 2.29 Å, 1 Ca at 3.06 Å
O ×1 at 0.5534 0.5000 0.1026; neighbours 2 Ni at 1.92 Å, 2 Sm at 2.34–2.92 Å
O ×1 at 0.4243 0.0000 0.9243; neighbours 2 Ni at 1.85 Å, 2 Ca at 2.32–2.94 Å
O ×1 at 0.9526 0.5000 0.4388; neighbours 2 Ni at 1.90 Å, 2 Sm at 2.29–2.92 Å
O ×1 at 0.0542 0.0000 0.6142; neighbours 2 Ni at 1.84 Å, 2 Ca at 2.47–2.84 Å
Volume 192.0 Å³ per formula unit, formation energy -18.73 eV per formula unit

Sr2Br2F
Space group Immm (No. 71), 10 atoms in the conventional cell
Cell: a = 3.967 Å, b = 4.236 Å, c = 15.910 Å
Sr ×4 at 0.0000 0.0000 0.6059; neighbours 2 F at 2.60 Å, 5 Br at 3.13–3.40 Å
Br ×4 at 0.0000 0.0000 0.8196; neighbours 5 Sr at 3.13–3.40 Å
F ×2 at 0.5000 0.0000 0.5000; neighbours 4 Sr at 2.60 Å
Volume 133.7 Å³ per formula unit, formation energy -12.42 eV per formula unit

MgCd
Space group P-3m1 (No. 164), 4 atoms in the conventional cell
Cell: a = 3.180 Å, c = 9.823 Å
Mg ×2 at 0.3333 0.6667 0.6309; neighbours 3 Cd at 3.02 Å, 9 Mg at 3.16–3.18 Å
Cd ×2 at 0.6667 0.3333 0.8754; neighbours 3 Mg at 3.02 Å, 9 Cd at 3.06–3.18 Å
Volume 43.0 Å³ per formula unit, formation energy -0.04 eV per formula unit
Same arrangement of atoms: MgSn, LiMg, MgY